# Isostructural ZRh2Ga, Z = Pm, Tb, Dy, Tm, Yb and Lu, Fm-3m (No. 225) (computed, from a machine-learned potential, ±0.05 eV/atom)

- PmRh2Ga: a 6.465 Å, volume per formula unit 67.6 Å³, formation energy -0.744 eV/atom
- TbRh2Ga: a 6.399 Å, volume per formula unit 65.5 Å³, formation energy -0.828 eV/atom
- DyRh2Ga: a 6.376 Å, volume per formula unit 64.8 Å³, formation energy -0.863 eV/atom
- TmRh2Ga: a 6.328 Å, volume per formula unit 63.4 Å³, formation energy -0.917 eV/atom
- YbRh2Ga: a 6.314 Å, volume per formula unit 62.9 Å³, formation energy -0.749 eV/atom
- LuRh2Ga: a 6.293 Å, volume per formula unit 62.3 Å³, formation energy -0.947 eV/atom

* * *

# Crystal structures of RhGa3 (±3 kJ/mol)

a) P6_3/mmc, 59.7 Å³ per formula unit, energy above the lowest 83.3 kJ/mol; a = 5.238 Å, c = 5.030 Å
   Ga (0.339, 0.170, 0.750): 8 Ga at 2.57–2.95 Å, 4 Rh at 2.62–2.92 Å
   Rh (0.667, 0.333, 0.250): 12 Ga at 2.62–2.92 Å
b) P4_2/mnm, 68.1 Å³ per formula unit, energy above the lowest 0.0 kJ/mol; a = 6.480 Å, c = 6.486 Å
   Ga (0.000, 0.500, 0.500): 2 Rh at 2.44 Å, 8 Ga at 2.96–2.98 Å
   Ga (0.357, 0.643, 0.253): 3 Rh at 2.43–2.55 Å, 5 Ga at 2.63–2.98 Å
   Rh (0.158, 0.842, 0.500): 8 Ga at 2.43–2.55 Å, 1 Rh at 2.90 Å

* * *

# Isostructural X5Rh4Ge10, X = Dy, Ho, Er, Tm, Yb and Lu, P4/mbm (No. 127) (±5 kJ/mol per atom)

compound,a (Å),c (Å),volume per formula unit (Å³),X–Ge distance (Å),formation energy (kJ/mol)
Dy5Rh4Ge10,12.873,4.264,353.3,2.90,−1620
Ho5Rh4Ge10,12.852,4.250,351.0,2.89,−1618
Er5Rh4Ge10,12.831,4.238,348.8,2.88,−1606
Tm5Rh4Ge10,12.812,4.230,347.2,2.88,−1574
Yb5Rh4Ge10,12.868,4.261,352.8,2.89,−1312
Lu5Rh4Ge10,12.771,4.205,342.9,2.85,−1506

* * *

# Relaxed crystal structure (±0.05 eV/atom)

BaRh2Ge2
Space group I4/mmm (No. 139), 10 atoms in the conventional cell
Cell: a = 4.187 Å, c = 11.670 Å
Ba ×2 at 0.5000 0.5000 0.5000; neighbours 10 Ge at 3.41–4.15 Å, 8 Rh at 3.59 Å, 4 Ba at 4.19 Å
Ge ×4 at 0.0000 0.0000 0.6443; neighbours 4 Rh at 2.43 Å, 5 Ba at 3.41–4.15 Å
Rh ×4 at 0.5000 0.0000 0.7500; neighbours 4 Ge at 2.43 Å, 4 Rh at 2.96 Å, 4 Ba at 3.59 Å
Volume 102.3 Å³ per formula unit, formation energy -0.773 eV/atom

* * *

# Isostructural ZRhGe, Z = Sm, Gd, Tb, Dy, Ho, Er, Tm and Lu, Pnma (No. 62) (±0.05 eV per atom)

| compound | a (Å) | b (Å) | c (Å) | shortest distance from Z (Å) | energy of formation (eV per formula unit) |
| --- | --- | --- | --- | --- | --- |
| SmRhGe | 7.099 | 4.350 | 7.363 | 2.99 | -2.99 |
| GdRhGe | 6.985 | 4.306 | 7.468 | 2.99 | -3.01 |
| TbRhGe | 6.937 | 4.287 | 7.456 | 2.99 | -3.09 |
| DyRhGe | 6.890 | 4.271 | 7.454 | 2.98 | -3.13 |
| HoRhGe | 6.853 | 4.258 | 7.454 | 2.96 | -3.17 |
| ErRhGe | 6.818 | 4.242 | 7.455 | 2.95 | -3.19 |
| TmRhGe | 6.787 | 4.230 | 7.455 | 2.94 | -3.17 |
| LuRhGe | 6.711 | 4.203 | 7.467 | 2.91 | -3.16 |

* * *

# Crystal structures of Rh2Ge3S3 (±5 kJ/mol)

1) Pm-3, 144.2 Å³ per formula unit, relative energy 342.8 kJ/mol
   Ge: 1 Ge at 2.40 Å, 2 Rh at 2.45 Å
   Rh: 3 S at 2.33 Å, 3 Ge at 2.45 Å
   S: 1 S at 2.05 Å, 2 Rh at 2.33 Å
2) R-3, 140.5 Å³ per formula unit, relative energy 0.0 kJ/mol
   Ge: 2 S at 2.35–2.50 Å, 2 Rh at 2.37–2.39 Å
   Ge: 2 S at 2.36–2.50 Å, 2 Rh at 2.37–2.39 Å
   Rh: 3 S at 2.38 Å, 3 Ge at 2.39 Å
   Rh: 3 Ge at 2.37–2.39 Å, 3 S at 2.38–2.42 Å
   S: 2 Ge at 2.35–2.50 Å, 2 Rh at 2.38–2.42 Å
   S: 2 Ge at 2.36–2.50 Å, 2 Rh at 2.38–2.42 Å

* * *

# Crystal structures of MnRhGe (±1.9 kJ/mol)

a) P-62m, 44.0 Å³ per formula unit, energy above the lowest 1.2 kJ/mol
   Mn: 5 Ge at 2.65–2.67 Å, 6 Rh at 2.83–2.94 Å, 6 Mn at 3.41–3.61 Å
   Ge: 3 Rh at 2.45 Å, 6 Mn at 2.67 Å
   Ge: 6 Rh at 2.46 Å, 3 Mn at 2.65 Å
   Rh: 4 Ge at 2.45 Å, 6 Mn at 2.83–2.94 Å, 2 Rh at 2.89 Å

b) Ima2, 43.7 Å³ per formula unit, energy above the lowest 0.0 kJ/mol
   Mn: 5 Ge at 2.65–2.78 Å, 6 Rh at 2.78–2.83 Å, 6 Mn at 3.41–3.59 Å
   Mn: 5 Ge at 2.59–2.66 Å, 6 Rh at 2.83–3.20 Å, 6 Mn at 3.21–3.59 Å
   Mn: 5 Ge at 2.62–2.69 Å, 6 Rh at 2.83–3.02 Å, 6 Mn at 3.21–3.59 Å
   Ge: 6 Rh at 2.46–2.48 Å, 3 Mn at 2.59–2.78 Å
   Ge: 3 Rh at 2.45 Å, 6 Mn at 2.62–2.69 Å
   Rh: 4 Ge at 2.46–2.48 Å, 6 Mn at 2.83–3.02 Å, 2 Rh at 2.92 Å
   Rh: 4 Ge at 2.45–2.47 Å, 6 Mn at 2.78–3.20 Å, 3 Rh at 2.90–3.15 Å

* * *

# Relaxed crystal structures (±1.2 kcal/mol per atom)

### BaRh2Ge4S6
Space group Pbca (No. 61), 52 atoms in the conventional cell
Cell: a = 5.868 Å, b = 29.085 Å, c = 5.928 Å
Ba ×4 at 0.5000 0.0000 0.5000; neighbours 10 S at 3.28–3.35 Å
Ge ×8 at 0.1130 0.1841 0.1205; neighbours 2 S at 2.30–2.38 Å, 2 Rh at 2.37–2.39 Å
Ge ×8 at 0.5834 0.3766 0.4189; neighbours 3 S at 2.21–2.42 Å, 1 Rh at 2.37 Å
Rh ×8 at 0.9910 0.2007 0.4966; neighbours 3 Ge at 2.37–2.39 Å, 3 S at 2.41–2.46 Å
S ×8 at 0.8759 0.2767 0.3802; neighbours 1 Ge at 2.30 Å, 3 Rh at 2.41–2.46 Å
S ×8 at 0.9898 0.3870 0.4644; neighbours 3 Ge at 2.36–2.42 Å, 1 Ba at 3.29 Å
S ×8 at 0.0018 0.0514 0.4939; neighbours 1 Ge at 2.21 Å, 4 Ba at 3.28–3.35 Å
Volume 253.0 Å³ per formula unit, formation energy -272 kcal/mol

---

### Bi3P3O14
Space group C2 (No. 5), 40 atoms in the conventional cell
Cell: a = 12.052 Å, b = 6.947 Å, c = 6.456 Å, β = 90.13 °
Bi ×4 at 0.7407 0.2524 0.8357; neighbours 8 O at 2.19–2.89 Å
Bi ×2 at 0.0000 0.4734 0.5000; neighbours 8 O at 2.20–2.87 Å
P ×4 at 0.7170 0.2760 0.3340; neighbours 4 O at 1.54 Å
P ×2 at 0.0000 0.4317 0.0000; neighbours 4 O at 1.54 Å
O ×4 at 0.7499 0.1217 0.1745; neighbours 1 P at 1.54 Å, 2 Bi at 2.37–2.57 Å
O ×4 at 0.6919 0.8089 0.5032; neighbours 1 P at 1.54 Å, 2 Bi at 2.37–2.58 Å
O ×4 at 0.5602 0.0540 0.8370; neighbours 1 P at 1.54 Å, 2 Bi at 2.36–2.58 Å
O ×4 at 0.6135 0.2178 0.4577; neighbours 1 P at 1.54 Å, 2 Bi at 2.20–2.89 Å
O ×4 at 0.8056 0.9580 0.7953; neighbours 1 P at 1.54 Å, 2 Bi at 2.21–2.83 Å
O ×4 at 0.5816 0.8059 0.1230; neighbours 1 P at 1.54 Å, 2 Bi at 2.19–2.87 Å
O ×4 at 0.9624 0.0107 0.2783
Volume 270.3 Å³ per formula unit, formation energy -751 kcal/mol

---

### DyPt2Si2
Space group I4/mmm (No. 139), 10 atoms in the conventional cell
Cell: a = 4.199 Å, c = 9.806 Å
Dy ×2 at 0.0000 0.0000 0.0000; neighbours 8 Si at 3.23 Å, 10 Pt at 3.25–3.58 Å, 4 Dy at 4.20 Å
Si ×4 at 0.0000 0.5000 0.7500; neighbours 4 Pt at 2.39 Å, 4 Dy at 3.23 Å
Pt ×4 at 0.0000 0.0000 0.6344; neighbours 4 Si at 2.39 Å, 1 Pt at 2.64 Å, 5 Dy at 3.25–3.58 Å
Volume 86.4 Å³ per formula unit, formation energy -113 kcal/mol

---

### Pb4In2Bi4Se13
Space group Pbam (No. 55), 92 atoms in the conventional cell
Cell: a = 22.202 Å, b = 27.488 Å, c = 4.105 Å
In ×4 at 0.7242 0.8382 0.5000; neighbours 4 Se at 2.56–2.60 Å
In ×2 at 0.5000 0.0000 0.5000; neighbours 6 Se at 2.65–2.82 Å
In ×2 at 0.5000 0.5000 0.5000; neighbours 6 Se at 2.64–2.81 Å
Bi ×4 at 0.6529 0.9759 0.0000; neighbours 6 Se at 2.86–3.04 Å
Bi ×4 at 0.5203 0.6559 0.5000; neighbours 6 Se at 2.77–3.15 Å
Bi ×4 at 0.8584 0.6091 0.5000; neighbours 6 Se at 2.77–3.17 Å
Bi ×4 at 0.8833 0.9184 0.0000; neighbours 6 Se at 2.80–3.15 Å
Pb ×4 at 0.5321 0.8452 0.0000; neighbours 8 Se at 3.05–3.56 Å
Pb ×4 at 0.8748 0.7538 0.0000; neighbours 8 Se at 3.07–3.47 Å
Pb ×4 at 0.6685 0.7260 0.0000; neighbours 8 Se at 3.09–3.44 Å
Pb ×4 at 0.6882 0.5745 0.0000; neighbours 7 Se at 2.92–3.37 Å
Se ×4 at 0.7896 0.6480 0.0000; neighbours 2 Bi at 2.77 Å, 3 Pb at 3.03–3.47 Å
Se ×4 at 0.6502 0.6435 0.5000; neighbours 1 Bi at 2.91 Å, 4 Pb at 2.92–3.09 Å
Se ×4 at 0.9385 0.5495 0.0000; neighbours 2 In at 2.82 Å, 3 Bi at 2.86–3.17 Å, 1 Pb at 3.56 Å
Se ×4 at 0.5237 0.7234 0.0000; neighbours 2 Bi at 2.77 Å, 3 Pb at 3.22–3.37 Å
Se ×4 at 0.8896 0.8425 0.5000; neighbours 3 Bi at 2.90–2.93 Å, 2 Pb at 3.20 Å
Se ×4 at 0.8811 0.9948 0.5000; neighbours 1 In at 2.64 Å, 2 Bi at 2.94 Å, 2 Pb at 3.37 Å
Se ×4 at 0.6174 0.8002 0.5000; neighbours 1 In at 2.59 Å, 4 Pb at 3.05–3.11 Å
Se ×4 at 0.7718 0.7533 0.5000; neighbours 1 In at 2.56 Å, 4 Pb at 3.07–3.17 Å
Se ×4 at 0.7757 0.5204 0.5000; neighbours 3 Bi at 2.87–3.05 Å, 2 Pb at 3.19 Å
Se ×4 at 0.9383 0.6883 0.5000; neighbours 1 Bi at 2.81 Å, 4 Pb at 3.06 Å
Se ×4 at 0.5086 0.5693 0.0000; neighbours 3 Bi at 2.80–3.15 Å, 2 In at 2.81 Å
Se ×4 at 0.7446 0.8940 0.0000; neighbours 2 In at 2.60 Å, 2 Bi at 3.04–3.15 Å
Se ×4 at 0.5773 0.9266 0.5000; neighbours 1 In at 2.65 Å, 2 Bi at 2.98 Å, 2 Pb at 3.20 Å
Volume 626.3 Å³ per formula unit, formation energy -240 kcal/mol